Crystal structures (computed, ±1.2 kcal/mol per atom)

Ag2UW2O10
Space group P2_1/c (No. 14), 60 atoms in the conventional cell
Cell: a = 8.445 Å, b = 7.496 Å, c = 12.913 Å, β = 95.65 °
U ×4; neighbours 7 O at 1.85–2.45 Å
Ag ×4; neighbours 6 O at 2.33–2.62 Å
Ag ×4; neighbours 6 O at 2.35–2.70 Å
W ×4; neighbours 6 O at 1.74–2.29 Å
W ×4; neighbours 6 O at 1.74–2.25 Å
O ×4; neighbours 2 W at 1.97–1.99 Å, 1 U at 2.45 Å
O ×4; neighbours 1 W at 1.74 Å, 2 Ag at 2.41–2.53 Å
O ×4; neighbours 1 U at 1.85 Å, 3 Ag at 2.46–2.70 Å
O ×4; neighbours 2 W at 1.80–2.25 Å, 1 Ag at 2.33 Å
O ×4; neighbours 1 U at 1.86 Å, 3 Ag at 2.53–2.57 Å
O ×4; neighbours 1 W at 1.98 Å, 2 U at 2.24–2.31 Å
O ×4; neighbours 2 W at 1.80–2.29 Å, 1 Ag at 2.35 Å
O ×4; neighbours 1 W at 2.00 Å, 2 U at 2.25–2.31 Å
O ×4; neighbours 2 W at 1.87–1.89 Å
O ×4; neighbours 1 W at 1.74 Å, 2 Ag at 2.46–2.62 Å
Volume 203.4 Å³ per formula unit, formation energy −735 kcal/mol

LiMg6CrO8
Space group P4/mmm (No. 123), 16 atoms in the conventional cell
Cell: a = 4.126 Å, c = 8.405 Å
Li ×1; neighbours 6 O at 2.06–2.16 Å
Mg ×1; neighbours 6 O at 2.05–2.06 Å
Mg ×1; neighbours 6 O at 2.06–2.20 Å
Mg ×4; neighbours 6 O at 2.06–2.13 Å
Cr ×1; neighbours 6 O at 2.01–2.06 Å
O ×2; neighbours 5 Mg at 2.05–2.06 Å, 1 Li at 2.16 Å
O ×2; neighbours 1 Cr at 2.01 Å, 5 Mg at 2.06–2.20 Å
O ×2; neighbours 2 Li at 2.06 Å, 2 Cr at 2.06 Å, 2 Mg at 2.07 Å
O ×2; neighbours 6 Mg at 2.06–2.13 Å
Volume 143.1 Å³ per formula unit, formation energy −1073 kcal/mol

As4N12S11Cl14
Space group P1 (No. 1), 164 atoms in the conventional cell
Cell: a = 14.226 Å, b = 15.879 Å, c = 16.128 Å, α = 88.64 °, β = 89.40 °, γ = 89.53 °
As: neighbours 3 to 4 Cl at 2.19–2.57 Å
S: neighbours 2 N at 1.46–1.59 Å
N: neighbours 1 to 2 S at 1.46–1.59 Å
Cl: neighbours 0 to 1 As at 2.19–2.57 Å
Volume 910.5 Å³ per formula unit, formation energy 122 kcal/mol

PmB3
Space group P6_3/mmc (No. 194), 8 atoms in the conventional cell
Cell: a = 5.520 Å, c = 3.451 Å
Pm ×2; neighbours 12 B at 2.76–2.82 Å, 8 Pm at 3.45–3.62 Å
B ×6; neighbours 6 B at 1.79–2.01 Å, 4 Pm at 2.76–2.82 Å
Volume 45.5 Å³ per formula unit, formation energy −12 kcal/mol

Pr4Cu19In5
Space group Pm (No. 6), 28 atoms in the conventional cell
Cell: a = 8.360 Å, b = 5.053 Å, c = 10.639 Å, β = 90.06 °
Pr ×1; neighbours 15 Cu at 2.89–3.46 Å, 4 In at 3.30–3.44 Å, 4 Pr at 4.93–5.05 Å
Pr ×1; neighbours 14 Cu at 2.94–3.40 Å, 5 In at 3.28–3.50 Å, 4 Pr at 5.00–5.05 Å
Pr ×1; neighbours 13 Cu at 2.94–3.46 Å, 6 In at 3.31–3.56 Å, 4 Pr at 4.93–5.05 Å
Pr ×1; neighbours 15 Cu at 2.93–3.35 Å, 4 In at 3.32–3.39 Å, 4 Pr at 5.00–5.05 Å
In ×1; neighbours 10 Cu at 2.63–3.04 Å, 4 Pr at 3.30–3.39 Å
In ×1; neighbours 10 Cu at 2.67–3.06 Å, 4 Pr at 3.28–3.32 Å
In ×1; neighbours 8 Cu at 2.62–3.07 Å, 2 In at 2.90 Å, 4 Pr at 3.32–3.56 Å
In ×1; neighbours 10 Cu at 2.67–2.98 Å, 4 Pr at 3.32–3.44 Å
In ×1; neighbours 7 Cu at 2.61–2.71 Å, 2 In at 2.90 Å, 3 Pr at 3.31–3.50 Å
Cu ×1; neighbours 3 Cu at 2.54–2.62 Å, 4 In at 2.67–2.98 Å, 3 Pr at 2.98–3.07 Å
Cu ×1; neighbours 4 Cu at 2.57–3.06 Å, 4 In at 2.63–3.07 Å, 3 Pr at 2.98–3.16 Å
Cu ×1; neighbours 5 Cu at 2.53–3.09 Å, 3 In at 2.67–3.06 Å, 3 Pr at 2.98–3.01 Å
Cu ×1; neighbours 5 Cu at 2.51–3.14 Å, 3 In at 2.62–3.04 Å, 3 Pr at 3.01–3.07 Å
Cu ×2; neighbours 7 Cu at 2.50–2.56 Å, 2 In at 2.80–2.82 Å, 3 Pr at 3.25–3.29 Å
Cu ×2; neighbours 7 Cu at 2.48–2.57 Å, 2 In at 2.80 Å, 3 Pr at 3.23–3.28 Å
Cu ×2; neighbours 6 Cu at 2.47–2.62 Å, 3 In at 2.61–2.87 Å, 3 Pr at 3.20–3.46 Å
Cu ×2; neighbours 6 Cu at 2.48–2.61 Å, 3 In at 2.62–2.91 Å, 3 Pr at 3.32–3.40 Å
Cu ×1; neighbours 6 Cu at 2.48–2.88 Å, 2 In at 2.62–2.87 Å, 3 Pr at 2.89–2.98 Å
Cu ×1; neighbours 8 Cu at 2.51–3.06 Å, 1 In at 2.82 Å, 3 Pr at 2.93–2.96 Å
Cu ×1; neighbours 8 Cu at 2.51–3.09 Å, 1 In at 2.85 Å, 3 Pr at 2.94 Å
Cu ×1; neighbours 8 Cu at 2.51–3.14 Å, 1 In at 2.81 Å, 3 Pr at 2.93 Å
Cu ×1; neighbours 7 Cu at 2.48–2.57 Å, 2 In at 2.85 Å, 3 Pr at 3.27–3.46 Å
Cu ×1; neighbours 7 Cu at 2.51–2.62 Å, 2 In at 2.83 Å, 3 Pr at 3.24–3.35 Å
Cu ×1; neighbours 7 Cu at 2.50–2.64 Å, 2 In at 2.83 Å, 3 Pr at 3.22–3.25 Å
Volume 449.4 Å³ per formula unit, formation energy −182 kcal/mol

Na5Bi2C4PO16
Space group Cc (No. 9), 112 atoms in the conventional cell
Cell: a = 14.082 Å, b = 13.499 Å, c = 9.779 Å, β = 131.33 °
Na ×4; neighbours 6 O at 2.22–2.73 Å
Na ×4; neighbours 5 O at 2.23–2.51 Å
Na ×4; neighbours 6 O at 2.22–2.56 Å
Na ×4; neighbours 6 O at 2.29–2.61 Å
Na ×4; neighbours 6 O at 2.37–2.62 Å
Bi ×4; neighbours 7 O at 2.21–2.63 Å
Bi ×4; neighbours 7 O at 2.20–2.84 Å
P ×4; neighbours 4 O at 1.53–1.57 Å
C ×4; neighbours 3 O at 1.26–1.31 Å
C ×4; neighbours 3 O at 1.24–1.33 Å
C ×4; neighbours 3 O at 1.27–1.30 Å
C ×4; neighbours 3 O at 1.24–1.32 Å
O ×4; neighbours 1 C at 1.33 Å, 1 Bi at 2.21 Å, 2 Na at 2.30–2.56 Å
O ×4; neighbours 1 C at 1.26 Å, 1 Na at 2.45 Å, 2 Bi at 2.63–2.84 Å
O ×4; neighbours 1 C at 1.30 Å, 1 Na at 2.37 Å, 2 Bi at 2.40–2.70 Å
O ×4; neighbours 1 C at 1.30 Å, 2 Bi at 2.50–2.64 Å
O ×4; neighbours 1 P at 1.54 Å, 3 Na at 2.23–2.39 Å
O ×4; neighbours 1 P at 1.57 Å, 4 Na at 2.27–2.48 Å
O ×4; neighbours 1 C at 1.28 Å, 2 Na at 2.28–2.34 Å, 1 Bi at 2.35 Å
O ×4; neighbours 1 C at 1.24 Å, 2 Na at 2.42–2.73 Å, 1 Bi at 2.74 Å
O ×4; neighbours 1 C at 1.31 Å, 1 Bi at 2.20 Å
O ×4; neighbours 1 C at 1.27 Å, 2 Na at 2.22–2.41 Å, 1 Bi at 2.58 Å
O ×4; neighbours 1 P at 1.55 Å, 4 Na at 2.22–2.62 Å
O ×4; neighbours 1 P at 1.53 Å, 2 Na at 2.29–2.36 Å
O ×4; neighbours 1 C at 1.31 Å, 1 Bi at 2.22 Å, 1 Na at 2.37 Å
O ×4; neighbours 1 C at 1.32 Å, 1 Bi at 2.21 Å, 2 Na at 2.38–2.61 Å
O ×4; neighbours 1 C at 1.29 Å, 1 Bi at 2.33 Å, 1 Na at 2.51 Å
O ×4; neighbours 1 C at 1.24 Å, 2 Na at 2.29–2.52 Å
Volume 349.0 Å³ per formula unit, formation energy −1163 kcal/mol